Crystal structures of Mg2Sn (computed, ±7 meV/atom)

a) P-6m2, 70.8 Å³ per formula unit, energy above the lowest 230 meV/atom
   Mg: 12 Mg at 3.16–3.33 Å
   Mg: 3 Sn at 3.11 Å, 9 Mg at 3.16–3.33 Å
   Mg: 6 Sn at 3.08 Å, 6 Mg at 3.33 Å
   Sn: 6 Mg at 3.08–3.11 Å, 6 Sn at 3.33 Å
b) Fd-3m, 69.9 Å³ per formula unit, energy above the lowest 297 meV/atom
   Mg: 6 Mg at 2.91 Å, 6 Sn at 3.42 Å
   Sn: 12 Mg at 3.42 Å
c) P4/nmm, 70.7 Å³ per formula unit, energy above the lowest 63 meV/atom
   Mg: 5 Sn at 2.87–3.17 Å, 4 Mg at 3.35 Å
   Mg: 4 Sn at 2.92 Å, 8 Mg at 3.11–3.35 Å
   Sn: 9 Mg at 2.87–3.17 Å
d) Cm, 70.8 Å³ per formula unit, energy above the lowest 180 meV/atom
   Mg: 3 Sn at 2.91–3.01 Å, 9 Mg at 3.07–3.45 Å
   Mg: 5 Sn at 2.98–3.18 Å, 5 Mg at 3.19–3.35 Å
   Mg: 4 Sn at 2.96–3.11 Å, 6 Mg at 3.31–3.45 Å
   Mg: 4 Sn at 2.99–3.02 Å, 8 Mg at 3.07–3.35 Å
   Sn: 8 Mg at 2.96–3.18 Å, 2 Sn at 3.35 Å
   Sn: 8 Mg at 2.91–3.11 Å, 2 Sn at 3.35 Å
e) Cmcm, 69.2 Å³ per formula unit, energy above the lowest 193 meV/atom
   Mg: 7 Mg at 3.07–3.39 Å, 5 Sn at 3.13–3.17 Å
   Sn: 10 Mg at 3.13–3.17 Å, 2 Sn at 3.42 Å
f) Fm-3m, 75.9 Å³ per formula unit, energy above the lowest 0 meV/atom
   Mg: 4 Sn at 2.91 Å, 6 Mg at 3.36 Å
   Sn: 8 Mg at 2.91 Å
g) Cmcm, 70.8 Å³ per formula unit, energy above the lowest 233 meV/atom
   Mg: 4 Sn at 3.06–3.19 Å, 8 Mg at 3.10–3.36 Å
   Mg: 2 Sn at 3.07 Å, 10 Mg at 3.10–3.36 Å
   Sn: 6 Mg at 3.06–3.19 Å, 6 Sn at 3.33–3.36 Å
h) R32, 69.2 Å³ per formula unit, energy above the lowest 200 meV/atom
   Mg: 4 Sn at 3.10–3.19 Å, 8 Mg at 3.13–3.30 Å
   Mg: 6 Mg at 3.13 Å, 6 Sn at 3.25 Å
   Sn: 9 Mg at 3.10–3.25 Å, 3 Sn at 3.25 Å